Relaxed crystal structures (calculated, ±3 kJ/mol per atom)

Na3SiCSbO7
Space group P2_1/m (No. 11), 26 atoms in the conventional cell
Cell: a = 5.031 Å, b = 6.864 Å, c = 9.486 Å, β = 93.47 °
Na ×2; neighbours 6 O at 2.22–2.85 Å
Na ×4; neighbours 7 O at 2.33–2.92 Å
Si ×2; neighbours 4 O at 1.62–1.66 Å
Sb ×2; neighbours 5 O at 1.99–2.32 Å
C ×2; neighbours 3 O at 1.27–1.31 Å
O ×2; neighbours 1 C at 1.28 Å, 4 Na at 2.29–2.76 Å
O ×2; neighbours 1 C at 1.31 Å, 1 Sb at 2.32 Å, 3 Na at 2.51–2.85 Å
O ×2; neighbours 1 C at 1.27 Å, 3 Na at 2.22–2.67 Å
O ×4; neighbours 1 Si at 1.62 Å, 1 Sb at 2.20 Å, 3 Na at 2.36–2.92 Å
O ×2; neighbours 1 Si at 1.64 Å, 1 Sb at 2.22 Å, 2 Na at 2.46 Å
O ×2; neighbours 1 Si at 1.66 Å, 1 Sb at 1.99 Å, 2 Na at 2.51 Å
Volume 163.5 Å³ per formula unit, formation energy -2670 kJ/mol

Dy2WO6
Space group Pbca (No. 61), 72 atoms in the conventional cell
Cell: a = 5.530 Å, b = 15.753 Å, c = 10.558 Å
Dy ×8; neighbours 7 O at 2.23–2.40 Å
Dy ×8; neighbours 8 O at 2.21–3.21 Å
W ×8; neighbours 6 O at 1.79–2.17 Å
O ×8; neighbours 1 W at 1.79 Å, 2 Dy at 2.30–2.55 Å
O ×8; neighbours 1 W at 1.84 Å, 2 Dy at 2.26–2.36 Å
O ×8; neighbours 1 W at 1.86 Å, 2 Dy at 2.30–2.40 Å
O ×8; neighbours 1 W at 1.94 Å, 3 Dy at 2.29–3.21 Å
O ×8; neighbours 2 W at 2.05–2.17 Å, 2 Dy at 2.34–2.39 Å
O ×8; neighbours 4 Dy at 2.21–2.29 Å
Volume 115.0 Å³ per formula unit, formation energy -2853 kJ/mol

CaNb2Te4Cl10O
Space group P1 (No. 1), 18 atoms in the conventional cell
Cell: a = 6.965 Å, b = 8.464 Å, c = 9.144 Å, α = 86.55 °, β = 89.30 °, γ = 72.81 °
Ca ×1; neighbours 6 Cl at 2.71–2.81 Å, 1 O at 2.72 Å
Nb ×1; neighbours 1 O at 1.87 Å, 5 Cl at 2.27–2.57 Å
Nb ×1; neighbours 1 O at 1.97 Å, 5 Cl at 2.34–2.47 Å
Te ×1; neighbours 2 Te at 2.72 Å
Te ×1; neighbours 2 Te at 2.72 Å
Te ×1; neighbours 2 Te at 2.72 Å
Te ×1; neighbours 2 Te at 2.72 Å
Cl ×1; neighbours 1 Nb at 2.34 Å
Cl ×1; neighbours 1 Nb at 2.30 Å
Cl ×1; neighbours 1 Nb at 2.43 Å, 1 Ca at 2.73 Å
Cl ×1; neighbours 1 Nb at 2.47 Å, 1 Ca at 2.71 Å
Cl ×1; neighbours 1 Nb at 2.45 Å, 1 Ca at 2.77 Å
Cl ×1; neighbours 1 Nb at 2.44 Å, 1 Ca at 2.78 Å
Cl ×1; neighbours 1 Nb at 2.57 Å, 1 Ca at 2.71 Å
Cl ×1; neighbours 1 Nb at 2.45 Å, 1 Ca at 2.81 Å
Cl ×1; neighbours 1 Nb at 2.27 Å
Cl ×1; neighbours 1 Nb at 2.37 Å
O ×1; neighbours 2 Nb at 1.87–1.97 Å, 1 Ca at 2.72 Å
Volume 514.1 Å³ per formula unit, formation energy -2362 kJ/mol

CaSb10S6O10
Space group C2/c (No. 15), 108 atoms in the conventional cell
Cell: a = 25.274 Å, b = 5.642 Å, c = 16.821 Å, β = 117.73 °
Ca ×4; neighbours 8 O at 2.39–2.52 Å
Sb ×8; neighbours 4 O at 1.98–2.45 Å
Sb ×8; neighbours 3 O at 1.96–2.02 Å
Sb ×8; neighbours 3 O at 1.98–2.04 Å
Sb ×8; neighbours 1 O at 2.02 Å, 2 S at 2.47–2.49 Å
Sb ×8; neighbours 3 S at 2.38–2.53 Å
S ×8; neighbours 2 Sb at 2.47–2.53 Å
S ×8; neighbours 2 Sb at 2.48 Å
S ×8; neighbours 1 Sb at 2.38 Å
O ×8; neighbours 3 Sb at 2.01–2.45 Å
O ×8; neighbours 2 Sb at 1.98–2.02 Å, 1 Ca at 2.42 Å
O ×8; neighbours 2 Sb at 1.96–2.02 Å, 1 Ca at 2.47 Å
O ×8; neighbours 2 Sb at 1.98–2.02 Å, 1 Ca at 2.39 Å
O ×8; neighbours 2 Sb at 2.00–2.04 Å, 1 Ca at 2.52 Å
Volume 530.8 Å³ per formula unit, formation energy -3169 kJ/mol

* * *

Reactions of Ag2O with oxides of group 5 (±7 kcal/mol)

element,reaction,energy per formula unit of product (kcal/mol),change in volume (%)
V,2 V2O5 + Ag2O = Ag2V4O11,-22,-12.4
Nb,2 Nb2O5 + Ag2O = Ag2Nb4O11,-12,-6.6
Ta,2 Ta2O5 + Ag2O = Ag2Ta4O11,-20,-6.7